Relaxed crystal structures (calculated, ±5 kJ/mol per atom)

### Ni3H48P4N2O30
Space group C2/m (No. 12), 174 atoms in the conventional cell
Cell: a = 33.684 Å, b = 6.978 Å, c = 6.126 Å, β = 91.74 °
Ni ×4 at 0.8337 0.0000 0.7467; neighbours 6 O at 2.04–2.09 Å
Ni ×2 at 0.0000 0.5000 0.5000; neighbours 6 O at 2.04 Å
P ×4 at 0.9544 0.0000 0.1603; neighbours 1 H at 1.39 Å, 3 O at 1.52 Å
P ×4 at 0.7945 0.5000 0.1164; neighbours 1 H at 1.39 Å, 3 O at 1.53 Å
H ×4 at 0.9954 0.0000 0.1914; neighbours 1 P at 1.39 Å
H ×4 at 0.7766 0.5000 0.9086; neighbours 1 P at 1.39 Å
H ×8 at 0.7969 0.8850 0.1113; neighbours 1 O at 0.99 Å
H ×8 at 0.7681 0.8008 0.7015; neighbours 1 O at 0.98 Å
H ×8 at 0.7932 0.7487 0.4991; neighbours 1 O at 0.98 Å
H ×4 at 0.8452 0.0000 0.3045; neighbours 1 O at 0.97 Å
H ×4 at 0.8880 0.0000 0.4210; neighbours 1 O at 0.98 Å
H ×8 at 0.8582 0.3175 0.9329; neighbours 1 O at 0.99 Å
H ×8 at 0.8973 0.1973 0.9144; neighbours 1 O at 0.99 Å
H ×8 at 0.5443 0.6850 0.4549; neighbours 1 O at 0.98 Å
H ×8 at 0.5392 0.7594 0.2142; neighbours 1 O at 0.98 Å
H ×8 at 0.9543 0.3844 0.1588; neighbours 1 O at 0.99 Å
H ×4 at 0.8658 0.5000 0.3449; neighbours 1 N at 1.04 Å
H ×8 at 0.8784 0.6187 0.5804; neighbours 1 N at 1.03 Å
H ×4 at 0.9129 0.5000 0.4435; neighbours 1 N at 1.03 Å
N ×4 at 0.8837 0.5000 0.4862; neighbours 4 H at 1.03 Å
O ×8 at 0.9434 0.1810 0.0328; neighbours 1 P at 1.52 Å
O ×4 at 0.9377 0.0000 0.3890; neighbours 1 P at 1.53 Å
O ×4 at 0.8394 0.5000 0.0866; neighbours 1 P at 1.53 Å
O ×8 at 0.7807 0.3176 0.2297; neighbours 1 P at 1.53 Å
O ×4 at 0.8112 0.0000 0.0606; neighbours 2 H at 0.99 Å, 1 Ni at 2.09 Å
O ×8 at 0.7955 0.7869 0.6530; neighbours 2 H at 0.98 Å, 1 Ni at 2.04 Å
O ×4 at 0.8593 0.0000 0.4455; neighbours 2 H at 0.97 Å, 1 Ni at 2.06 Å
O ×8 at 0.8715 0.2221 0.8406; neighbours 2 H at 0.99 Å, 1 Ni at 2.07 Å
O ×8 at 0.5356 0.7955 0.3665; neighbours 2 H at 0.98 Å, 1 Ni at 2.05 Å
O ×4 at 0.9588 0.5000 0.2489; neighbours 2 H at 0.99 Å, 1 Ni at 2.04 Å
Volume 719.6 Å³ per formula unit, formation energy -10179 kJ/mol

### PbU2Se5
Space group Pnma (No. 62), 32 atoms in the conventional cell
Cell: a = 12.670 Å, b = 8.088 Å, c = 7.735 Å
U ×8 at 0.6779 0.5001 0.5181; neighbours 8 Se at 2.83–3.08 Å
Pb ×4 at 0.5085 0.7500 0.0607; neighbours 7 Se at 2.82–3.25 Å
Se ×8 at 0.3818 0.9648 0.8328; neighbours 2 Pb at 2.82–2.95 Å, 2 U at 2.83 Å
Se ×4 at 0.6862 0.7500 0.8181; neighbours 1 Pb at 2.93 Å, 4 U at 3.07 Å
Se ×4 at 0.5003 0.7500 0.4802; neighbours 4 U at 3.03 Å, 1 Pb at 3.25 Å
Se ×4 at 0.2880 0.7500 0.1996; neighbours 4 U at 2.98–3.01 Å, 1 Pb at 2.99 Å
Volume 198.2 Å³ per formula unit, formation energy -908 kJ/mol


Relaxed crystal structures (±1.2 kcal/mol per atom)

### KGaGeO4
Space group P6_3 (No. 173), 168 atoms in the conventional cell
Cell: a = 18.493 Å, c = 8.638 Å
K ×6 at 0.0053 0.5303 0.0152
K ×2 at 0.3333 0.6667 0.0242
K ×6 at 0.1996 0.3343 0.0126
K ×2 at 0.3333 0.6667 0.5261
K ×6 at 0.3309 0.1802 0.0150
K ×2 at 0.0000 0.0000 0.9990
Ga ×6 at 0.5014 0.3232 0.3148
Ga ×6 at 0.3487 0.5114 0.3127
Ga ×6 at 0.3287 0.0012 0.2109
Ga ×6 at 0.1737 0.1592 0.3354
Ge ×6 at 0.1769 0.4942 0.1965
Ge ×6 at 0.0142 0.1672 0.2207
Ge ×6 at 0.3344 0.3361 0.3167
Ge ×6 at 0.5054 0.1634 0.1965
O ×6 at 0.2721 0.2360 0.2407
O ×6 at 0.4398 0.3740 0.2762
O ×6 at 0.3099 0.4067 0.2307
O ×6 at 0.4324 0.0723 0.2917
O ×6 at 0.2695 0.5428 0.3018
O ×6 at 0.0552 0.1919 0.0339
O ×6 at 0.2565 0.0337 0.2834
O ×6 at 0.1208 0.0594 0.2320
O ×6 at 0.1335 0.5583 0.1943
O ×6 at 0.5285 0.1414 0.0125
O ×6 at 0.3350 0.0256 0.0082
O ×6 at 0.0994 0.1965 0.3428
O ×6 at 0.4696 0.2344 0.1838
O ×6 at 0.5992 0.2115 0.2992
O ×6 at 0.2030 0.4807 0.0090
O ×6 at 0.1063 0.3965 0.2737
Volume 106.6 Å³ per formula unit, formation energy -354 kcal/mol

---

### HfCuGeAs
Space group P4/nmm (No. 129), 8 atoms in the conventional cell, origin choice 2
Cell: a = 3.678 Å, c = 9.569 Å
Hf ×2 at 0.2500 0.2500 0.7751
Cu ×2 at 0.7500 0.2500 0.5000
Ge ×2 at 0.7500 0.2500 0.0000
As ×2 at 0.2500 0.2500 0.3205
Volume 64.7 Å³ per formula unit, formation energy -59 kcal/mol
Same arrangement of atoms: ZrCuSiAs, TiCuSiAs

---

### Dy2Mn17C3
Space group P6_3/mmc (No. 194), 44 atoms in the conventional cell
Cell: a = 8.664 Å, c = 8.467 Å
Dy ×2 at 0.3333 0.6667 0.7500
Dy ×2 at 0.0000 0.0000 0.7500
Mn ×12 at 0.3825 0.0553 0.7500
Mn ×4 at 0.3333 0.6667 0.1087
Mn ×12 at 0.1688 0.3376 0.5225
Mn ×6 at 0.5000 0.0000 0.5000
C ×6 at 0.1648 0.3296 0.7500
Volume 275.2 Å³ per formula unit, formation energy -61 kcal/mol
Same arrangement of atoms: Y2Fe17C3, Ho2Fe17C3, Tm2Fe17C3, Er2Fe17C3